## Crystal structures of B2C3N6 (calculated, from a machine-learned potential, ±1.7 kcal/mol)

a) C2, 176.3 Å³ per formula unit, relative energy 3.1 kcal/mol; a = 7.727 Å, b = 8.125 Å, c = 5.630 Å, β = 93.8 °
   B: 3 N at 1.43 Å
   C: 2 N at 1.21 Å
   N: 1 C at 1.21 Å, 1 B at 1.43 Å
b) R-3c, 158.7 Å³ per formula unit, relative energy 1.4 kcal/mol; a = 8.132 Å, c = 16.629 Å
   B: 3 N at 1.43 Å
   C: 2 N at 1.21 Å
   N: 1 C at 1.21 Å, 1 B at 1.43 Å
c) P1, 174.9 Å³ per formula unit, relative energy 2.0 kcal/mol; a = 5.037 Å, b = 5.275 Å, c = 6.717 Å, α = 94.4 °, β = 91.7 °, γ = 100.3 °
   B: 3 N at 1.43 Å
   C: 2 N at 1.21 Å
   N: 1 C at 1.21 Å, 1 B at 1.43 Å
d) C2/c, 142.1 Å³ per formula unit, relative energy 0.0 kcal/mol; a = 11.196 Å, b = 7.464 Å, c = 7.139 Å, β = 107.7 °
   B: 3 N at 1.42 Å
   C: 2 N at 1.20–1.23 Å
   N: 1 C at 1.20–1.23 Å, 1 B at 1.42 Å
e) P-1, 118.7 Å³ per formula unit, relative energy 24.9 kcal/mol; a = 2.676 Å, b = 6.042 Å, c = 7.503 Å, α = 98.3 °, β = 97.7 °, γ = 92.4 °
   B: 3 N at 1.40–1.50 Å
   C: 2 N at 1.16–1.35 Å
   N: 1 C at 1.16–1.35 Å, 0 to 2 B at 1.40–1.50 Å
f) P2_1, 145.9 Å³ per formula unit, relative energy 19.0 kcal/mol; a = 5.829 Å, b = 5.852 Å, c = 8.554 Å, β = 90.2 °
   B: 3 N at 1.42–1.46 Å
   C: 2 N at 1.21–1.23 Å
   N: 1 C at 1.21–1.23 Å, 1 B at 1.42–1.46 Å
g) P-1, 130.2 Å³ per formula unit, relative energy 17.5 kcal/mol; a = 3.632 Å, b = 8.464 Å, c = 8.656 Å, α = 89.5 °, β = 89.1 °, γ = 78.1 °
   B: 3 N at 1.42–1.46 Å
   C: 2 N at 1.21 Å
   N: 1 C at 1.21 Å, 1 B at 1.42–1.46 Å
h) P-1, 67.9 Å³ per formula unit, relative energy 27.5 kcal/mol; a = 4.825 Å, b = 6.641 Å, c = 8.635 Å, α = 91.0 °, β = 90.0 °, γ = 101.1 °
   B: 3 to 4 N at 1.43–1.70 Å
   C: 4 N at 1.40–1.58 Å
   N: 1 to 2 B at 1.43–1.70 Å, 2 C at 1.40–1.58 Å


## RB2C in P4_2/mbc (No. 135): R = Tb, Dy, Ho, Tm, Yb and Lu (±0.05 eV per atom)

| compound | a (Å) | c (Å) | R–C distance (Å) | formation energy (eV per formula unit) |
| --- | --- | --- | --- | --- |
| TbB2C | 6.777 | 7.474 | 2.60 | -2.42 |
| DyB2C | 6.762 | 7.399 | 2.58 | -2.48 |
| HoB2C | 6.752 | 7.336 | 2.57 | -2.54 |
| TmB2C | 6.730 | 7.218 | 2.54 | -2.55 |
| YbB2C | 6.722 | 7.211 | 2.54 | -1.94 |
| LuB2C | 6.710 | 7.151 | 2.53 | -2.50 |


## Crystal structures of Mg6BC (±5 kJ/mol)

a) Pm, 139.1 Å³ per formula unit, relative energy 28.2 kJ/mol; a = 6.368 Å, b = 3.197 Å, c = 6.834 Å, β = 91.0 °
   Mg (0.586, 0.500, 0.097): 1 B at 2.59 Å, 10 Mg at 2.90–3.20 Å
   Mg (0.124, 0.500, 0.623): 1 B at 2.52 Å, 1 C at 2.58 Å, 10 Mg at 2.85–3.20 Å
   Mg (0.917, 0.000, 0.334): 2 C at 2.29 Å, 2 B at 2.59 Å, 9 Mg at 2.85–3.20 Å
   Mg (0.188, 0.000, 0.004): 2 B at 2.42 Å, 9 Mg at 2.86–3.40 Å
   Mg (0.470, 0.000, 0.432): 2 C at 2.38 Å, 2 B at 2.47 Å, 9 Mg at 2.73–3.40 Å
   Mg (0.749, 0.000, 0.740): 2 C at 2.28 Å, 9 Mg at 2.73–3.30 Å
   B (0.228, 0.500, 0.269): 8 Mg at 2.42–2.59 Å
   C (0.738, 0.500, 0.503): 7 Mg at 2.28–2.58 Å
b) Amm2, 134.6 Å³ per formula unit, relative energy 0.0 kJ/mol; a = 3.303 Å, b = 7.746 Å, c = 10.521 Å
   Mg (0.000, 0.678, 0.109): 2 C at 2.32 Å, 10 Mg at 2.75–3.30 Å
   Mg (0.000, 0.500, 0.881): 2 C at 2.25 Å, 10 Mg at 2.77–3.30 Å
   Mg (0.500, 0.814, 0.878): 2 B at 2.43 Å, 11 Mg at 2.89–3.48 Å
   Mg (0.500, 0.500, 0.641): 2 B at 2.39 Å, 12 Mg at 3.01–3.48 Å
   B (0.000, 0.500, 0.477): 6 Mg at 2.39–2.43 Å
   C (0.500, 0.500, 0.026): 6 Mg at 2.25–2.32 Å


## ABC in P6_3/mmc (No. 194): A = Ti, Zr and Hf (±5 kJ/mol per atom)

compound: TiBC, ZrBC, HfBC
a (Å): 2.811, 2.932, 2.917
c (Å): 7.082, 7.650, 7.601
A–B distance (Å): 2.40, 2.55, 2.54
formation energy from the elements (kJ/mol): -156, -127, -104